Relaxed crystal structures (computed, ±0.03 eV per atom)

LiBiP4O12
Space group P-1 (No. 2), 36 atoms in the conventional cell
Cell: a = 7.102 Å, b = 7.110 Å, c = 9.885 Å, α = 90.15 °, β = 90.16 °, γ = 108.77 °
Li ×2 at 0.6928 0.3040 0.7503; neighbours 4 O at 1.87–2.30 Å
Bi ×2 at 0.3816 0.6177 0.7503; neighbours 6 O at 2.20–2.49 Å
P ×2 at 0.9143 0.2366 0.0281; neighbours 4 O at 1.46–1.60 Å
P ×2 at 0.2364 0.9135 0.5285; neighbours 4 O at 1.46–1.60 Å
P ×2 at 0.3064 0.1892 0.9718; neighbours 4 O at 1.49–1.59 Å
P ×2 at 0.8098 0.6941 0.5279; neighbours 4 O at 1.49–1.59 Å
O ×2 at 0.8396 0.2454 0.8915; neighbours 1 P at 1.46 Å, 1 Li at 1.87 Å
O ×2 at 0.3678 0.8796 0.6387; neighbours 1 P at 1.50 Å, 1 Bi at 2.20 Å
O ×2 at 0.4120 0.3115 0.8554; neighbours 1 P at 1.49 Å, 1 Li at 2.27 Å, 1 Bi at 2.49 Å
O ×2 at 0.2459 0.8394 0.3919; neighbours 1 P at 1.46 Å, 1 Li at 1.87 Å
O ×2 at 0.5662 0.8371 0.9145; neighbours 1 P at 1.49 Å, 1 Bi at 2.33 Å
O ×2 at 0.8808 0.3682 0.1381; neighbours 1 P at 1.50 Å, 1 Bi at 2.20 Å
O ×2 at 0.7168 0.8512 0.4658; neighbours 2 P at 1.59 Å
O ×2 at 0.1668 0.9845 0.9128; neighbours 2 P at 1.58–1.60 Å
O ×2 at 0.0149 0.8326 0.5872; neighbours 2 P at 1.58–1.60 Å
O ×2 at 0.1498 0.2834 0.0334; neighbours 2 P at 1.59 Å
O ×2 at 0.3134 0.4109 0.3560; neighbours 1 P at 1.49 Å, 1 Li at 2.30 Å, 1 Bi at 2.48 Å
O ×2 at 0.1638 0.4334 0.5856; neighbours 1 P at 1.49 Å, 1 Bi at 2.33 Å
Volume 236.3 Å³ per formula unit, formation energy -41.29 eV per formula unit

Li3Bi3P4O16
Space group P2_1/c (No. 14), 52 atoms in the conventional cell
Cell: a = 8.969 Å, b = 5.311 Å, c = 16.843 Å, β = 119.36 °
Li ×2 at 0.5000 0.5000 0.0000; neighbours 4 O at 2.03–2.06 Å
Li ×4 at 0.6132 0.4472 0.2845; neighbours 3 O at 1.86–2.00 Å
Bi ×4 at 0.9064 0.5365 0.1336; neighbours 7 O at 2.23–2.86 Å
Bi ×2 at 0.0000 0.0000 0.0000; neighbours 6 O at 2.31–2.37 Å
P ×4 at 0.7625 0.0244 0.1401; neighbours 4 O at 1.48–1.61 Å
P ×4 at 0.2725 0.4731 0.1075; neighbours 4 O at 1.50–1.58 Å
O ×4 at 0.8883 0.9565 0.1006; neighbours 1 P at 1.61 Å, 2 Bi at 2.29–2.37 Å
O ×4 at 0.1219 0.6673 0.2690; neighbours 1 P at 1.56 Å, 2 Bi at 2.26–2.65 Å
O ×4 at 0.6243 0.1995 0.0798; neighbours 1 P at 1.48 Å, 1 Li at 2.03 Å, 1 Bi at 2.86 Å
O ×4 at 0.7188 0.7560 0.1570; neighbours 1 P at 1.54 Å, 1 Bi at 2.23 Å
O ×4 at 0.2965 0.4749 0.0239; neighbours 1 P at 1.53 Å, 1 Li at 2.06 Å, 1 Bi at 2.37 Å
O ×4 at 0.2306 0.2012 0.1248; neighbours 1 P at 1.55 Å, 1 Li at 2.00 Å, 1 Bi at 2.36 Å
O ×4 at 0.1064 0.6332 0.0824; neighbours 1 P at 1.58 Å, 2 Bi at 2.31–2.40 Å
O ×4 at 0.4167 0.5911 0.1911; neighbours 1 P at 1.50 Å, 2 Li at 1.86–1.98 Å
Volume 349.7 Å³ per formula unit, formation energy -56.05 eV per formula unit

Li3Bi2P3O12
Space group P2_1/c (No. 14), 80 atoms in the conventional cell
Cell: a = 8.767 Å, b = 8.953 Å, c = 15.562 Å, β = 121.71 °
Li ×4 at 0.1823 0.0959 0.3216; neighbours 4 O at 1.91–2.06 Å
Li ×4 at 0.1906 0.7410 0.2831; neighbours 5 O at 1.92–2.37 Å
Li ×4 at 0.5962 0.7678 0.8125; neighbours 4 O at 1.93–1.98 Å
Bi ×4 at 0.6695 0.4453 0.9077; neighbours 6 O at 2.20–2.63 Å
Bi ×4 at 0.8672 0.0366 0.0904; neighbours 6 O at 2.15–2.61 Å
P ×4 at 0.4673 0.2420 0.5070; neighbours 4 O at 1.51–1.55 Å
P ×4 at 0.0779 0.4102 0.1841; neighbours 4 O at 1.53–1.56 Å
P ×4 at 0.7143 0.0691 0.8129; neighbours 4 O at 1.52–1.55 Å
O ×4 at 0.5715 0.8664 0.5784; neighbours 1 P at 1.53 Å, 1 Li at 1.91 Å, 1 Bi at 2.34 Å
O ×4 at 0.3322 0.7171 0.4362; neighbours 1 P at 1.54 Å, 1 Li at 2.04 Å, 1 Bi at 2.25 Å
O ×4 at 0.1568 0.9382 0.2269; neighbours 1 P at 1.55 Å, 2 Li at 1.92–1.97 Å, 1 Bi at 2.46 Å
O ×4 at 0.7835 0.6156 0.8476; neighbours 1 P at 1.55 Å, 1 Li at 1.98 Å, 1 Bi at 2.28 Å
O ×4 at 0.3491 0.3787 0.4652; neighbours 1 P at 1.51 Å, 1 Bi at 2.15 Å
O ×4 at 0.0393 0.2568 0.2136; neighbours 1 P at 1.54 Å, 2 Li at 2.05–2.06 Å, 1 Bi at 2.61 Å
O ×4 at 0.4317 0.1659 0.5839; neighbours 1 P at 1.55 Å, 1 Li at 1.98 Å, 1 Bi at 2.20 Å
O ×4 at 0.9102 0.4877 0.1002; neighbours 1 P at 1.53 Å, 1 Li at 2.03 Å, 1 Bi at 2.63 Å
O ×4 at 0.8143 0.0141 0.9211; neighbours 1 P at 1.52 Å, 1 Bi at 2.43 Å
O ×4 at 0.6491 0.2301 0.8001; neighbours 1 P at 1.52 Å, 2 Li at 1.96–2.37 Å, 1 Bi at 2.50 Å
O ×4 at 0.5564 0.9609 0.7495; neighbours 1 P at 1.55 Å, 1 Li at 1.93 Å, 1 Bi at 2.20 Å
O ×4 at 0.1620 0.5190 0.2758; neighbours 1 P at 1.56 Å, 1 Li at 2.00 Å, 1 Bi at 2.23 Å
Volume 259.8 Å³ per formula unit, formation energy -45.64 eV per formula unit

Li3BiP2O8
Space group P2_1/c (No. 14), 112 atoms in the conventional cell
Cell: a = 18.738 Å, b = 5.520 Å, c = 12.570 Å, β = 109.27 °
Li ×4 at 0.5687 0.8675 0.8757; neighbours 5 O at 1.95–2.42 Å
Li ×4 at 0.6291 0.3956 0.8409; neighbours 4 O at 1.92–2.03 Å
Li ×4 at 0.6935 0.8256 0.7908; neighbours 5 O at 1.96–2.32 Å
Li ×4 at 0.7990 0.2953 0.0922; neighbours 5 O at 1.97–2.46 Å
Li ×4 at 0.8741 0.8916 0.2150; neighbours 4 O at 1.89–2.03 Å
Li ×4 at 0.9303 0.3704 0.3066; neighbours 5 O at 1.95–2.43 Å
Bi ×4 at 0.6128 0.3142 0.0978; neighbours 8 O at 2.27–2.78 Å
Bi ×4 at 0.8865 0.6865 0.9874; neighbours 8 O at 2.26–2.77 Å
P ×4 at 0.5280 0.7205 0.6275; neighbours 4 O at 1.53–1.55 Å
P ×4 at 0.7160 0.7977 0.0446; neighbours 4 O at 1.54–1.55 Å
P ×4 at 0.7844 0.2867 0.3318; neighbours 4 O at 1.53–1.56 Å
P ×4 at 0.9710 0.2206 0.0996; neighbours 4 O at 1.53–1.55 Å
O ×4 at 0.5633 0.4801 0.6841; neighbours 1 P at 1.55 Å, 2 Li at 2.00–2.42 Å, 1 Bi at 2.31 Å
O ×4 at 0.5689 0.9246 0.7091; neighbours 1 P at 1.55 Å, 2 Li at 2.12–2.28 Å, 1 Bi at 2.34 Å
O ×4 at 0.5568 0.2170 0.8883; neighbours 1 P at 1.54 Å, 2 Li at 1.92–1.95 Å, 1 Bi at 2.55 Å
O ×4 at 0.5366 0.7411 0.0117; neighbours 1 P at 1.53 Å, 1 Li at 2.11 Å, 2 Bi at 2.70–2.78 Å
O ×4 at 0.6976 0.2430 0.7726; neighbours 1 P at 1.56 Å, 2 Li at 1.95–2.32 Å, 1 Bi at 2.27 Å
O ×4 at 0.6705 0.7050 0.9258; neighbours 1 P at 1.54 Å, 3 Li at 2.00–2.03 Å
O ×4 at 0.7065 0.0733 0.0509; neighbours 1 P at 1.54 Å, 1 Li at 2.05 Å, 1 Bi at 2.42 Å
O ×4 at 0.6903 0.6636 0.1327; neighbours 1 P at 1.54 Å, 1 Li at 1.97 Å, 1 Bi at 2.37 Å
O ×4 at 0.7977 0.9421 0.8579; neighbours 1 P at 1.53 Å, 1 Li at 1.96 Å, 1 Bi at 2.37 Å
O ×4 at 0.8032 0.3612 0.9405; neighbours 1 P at 1.53 Å, 1 Li at 1.97 Å, 1 Bi at 2.32 Å
O ×4 at 0.8018 0.7398 0.0787; neighbours 1 P at 1.55 Å, 2 Li at 1.99–2.46 Å, 1 Bi at 2.26 Å
O ×4 at 0.8300 0.1985 0.2578; neighbours 1 P at 1.53 Å, 3 Li at 2.01–2.04 Å
O ×4 at 0.9367 0.9797 0.1231; neighbours 1 P at 1.55 Å, 2 Li at 1.96–2.43 Å, 1 Bi at 2.31 Å
O ×4 at 0.9302 0.4236 0.1416; neighbours 1 P at 1.54 Å, 2 Li at 2.09–2.43 Å, 1 Bi at 2.34 Å
O ×4 at 0.9603 0.2578 0.9748; neighbours 1 P at 1.53 Å, 1 Li at 2.12 Å, 2 Bi at 2.77 Å
O ×4 at 0.9440 0.7177 0.3342; neighbours 1 P at 1.54 Å, 2 Li at 1.89–1.95 Å, 1 Bi at 2.55 Å
Volume 153.4 Å³ per formula unit, formation energy -33.48 eV per formula unit

LiBi3P6O20
Space group P2_1 (No. 4), 60 atoms in the conventional cell
Cell: a = 8.163 Å, b = 12.676 Å, c = 8.697 Å, β = 108.65 °
Li ×2 at 0.9529 0.9650 0.0687; neighbours 4 O at 1.92–2.18 Å
Bi ×2 at 0.3292 0.4716 0.3723; neighbours 5 O at 2.11–2.90 Å
Bi ×2 at 0.2267 0.2486 0.7360; neighbours 6 O at 2.11–2.91 Å
Bi ×2 at 0.2715 0.7570 0.7708; neighbours 7 O at 2.18–2.78 Å
P ×2 at 0.1057 0.1487 0.3085; neighbours 4 O at 1.49–1.59 Å
P ×2 at 0.3442 0.8593 0.1610; neighbours 4 O at 1.47–1.60 Å
P ×2 at 0.2075 0.7151 0.3560; neighbours 4 O at 1.49–1.58 Å
P ×2 at 0.2847 0.2738 0.1376; neighbours 4 O at 1.51–1.60 Å
P ×2 at 0.7445 0.5190 0.4056; neighbours 4 O at 1.48–1.60 Å
P ×2 at 0.3354 0.4943 0.7556; neighbours 4 O at 1.50–1.62 Å
O ×2 at 0.2720 0.1860 0.2655; neighbours 2 P at 1.59 Å
O ×2 at 0.3437 0.7897 0.3148; neighbours 2 P at 1.58–1.60 Å
O ×2 at 0.1731 0.0436 0.4050; neighbours 2 P at 1.58–1.60 Å
O ×2 at 0.4922 0.9383 0.2614; neighbours 2 P at 1.60–1.62 Å
O ×2 at 0.1994 0.6099 0.2633; neighbours 1 P at 1.55 Å, 1 Bi at 2.11 Å
O ×2 at 0.1670 0.3666 0.1427; neighbours 1 P at 1.53 Å, 1 Li at 2.18 Å, 1 Bi at 2.41 Å
O ×2 at 0.9317 0.7307 0.5833; neighbours 1 P at 1.50 Å, 2 Bi at 2.67–2.75 Å
O ×2 at 0.5803 0.2905 0.9399; neighbours 1 P at 1.50 Å, 2 Bi at 2.45–2.91 Å
O ×2 at 0.2391 0.2147 0.9788; neighbours 1 P at 1.51 Å, 1 Bi at 2.13 Å
O ×2 at 0.0372 0.7737 0.2929; neighbours 1 P at 1.52 Å, 1 Bi at 2.11 Å
O ×2 at 0.5309 0.8130 0.7913; neighbours 1 P at 1.52 Å, 2 Bi at 2.18–2.90 Å
O ×2 at 0.7183 0.1961 0.4660; neighbours 1 P at 1.49 Å, 1 Bi at 2.23 Å
O ×2 at 0.9618 0.1198 0.1603; neighbours 1 P at 1.49 Å, 1 Li at 2.11 Å, 1 Bi at 2.78 Å
O ×2 at 0.1794 0.9136 0.0849; neighbours 1 P at 1.47 Å, 1 Li at 1.92 Å
O ×2 at 0.7636 0.4033 0.3954; neighbours 1 P at 1.48 Å, 1 Bi at 2.31 Å
O ×2 at 0.3958 0.5999 0.8306; neighbours 1 P at 1.50 Å, 1 Bi at 2.22 Å
O ×2 at 0.7787 0.9928 0.4221; neighbours 1 P at 1.53 Å, 1 Bi at 2.25 Å
O ×2 at 0.4424 0.0603 0.6382; neighbours 1 P at 1.54 Å, 1 Bi at 2.20 Å
O ×2 at 0.8388 0.5819 0.3108; neighbours 1 P at 1.52 Å, 1 Bi at 2.19 Å
O ×2 at 0.2560 0.4245 0.8539; neighbours 1 P at 1.51 Å, 1 Li at 2.09 Å, 1 Bi at 2.43 Å
Volume 426.3 Å³ per formula unit, formation energy -65.12 eV per formula unit

LiBiP4O12
Space group C2/m (No. 12), 72 atoms in the conventional cell
Cell: a = 17.189 Å, b = 11.996 Å, c = 5.143 Å, β = 104.99 °
Li ×4 at 0.7500 0.2500 0.5000; neighbours 6 O at 1.89–2.42 Å
Bi ×4 at 0.1518 0.5000 0.1946; neighbours 6 O at 2.26–2.49 Å
P ×8 at 0.6813 0.6180 0.9834; neighbours 4 O at 1.46–1.59 Å
P ×8 at 0.9149 0.6921 0.3251; neighbours 4 O at 1.49–1.57 Å
O ×8 at 0.7553 0.3734 0.8754; neighbours 1 P at 1.52 Å, 1 Bi at 2.30 Å, 1 Li at 2.42 Å
O ×8 at 0.6912 0.6395 0.2703; neighbours 1 P at 1.46 Å, 1 Li at 1.89 Å
O ×4 at 0.0000 0.2701 0.5000; neighbours 2 P at 1.57 Å
O ×8 at 0.8626 0.3459 0.4966; neighbours 1 P at 1.49 Å, 1 Li at 2.25 Å, 1 Bi at 2.49 Å
O ×8 at 0.1123 0.1903 0.7986; neighbours 2 P at 1.57 Å
O ×8 at 0.0727 0.3868 0.8860; neighbours 1 P at 1.50 Å, 1 Bi at 2.26 Å
O ×4 at 0.3589 0.5000 0.1024; neighbours 2 P at 1.59 Å
Volume 256.1 Å³ per formula unit, formation energy -41.10 eV per formula unit

Li3Bi3P8O29
Space group C2/c (No. 15), 172 atoms in the conventional cell
Cell: a = 16.818 Å, b = 9.675 Å, c = 14.516 Å, β = 91.79 °
Li ×4 at 0.5000 0.5000 0.5000; neighbours 4 O at 2.00–2.08 Å
Li ×8 at 0.8837 0.7896 0.9590; neighbours 4 O at 1.87–2.35 Å
Bi ×8 at 0.7186 0.6989 0.2717; neighbours 6 O at 2.04–2.08 Å
Bi ×4 at 0.0000 0.5470 0.2500; neighbours 6 O at 2.04–2.09 Å
P ×8 at 0.6407 0.5747 0.6561; neighbours 4 O at 1.46–1.59 Å
P ×8 at 0.8828 0.7922 0.1595; neighbours 4 O at 1.47–1.58 Å
P ×8 at 0.8405 0.5342 0.8600; neighbours 4 O at 1.47–1.57 Å
P ×8 at 0.9644 0.7627 0.6531; neighbours 4 O at 1.47–1.59 Å
O ×8 at 0.6038 0.6121 0.7528; neighbours 2 P at 1.58 Å
O ×8 at 0.6171 0.6259 0.9255; neighbours 1 P at 1.47 Å, 1 Li at 1.87 Å
O ×8 at 0.6645 0.5808 0.1674; neighbours 1 P at 1.56 Å, 1 Bi at 2.08 Å, 1 Li at 2.35 Å
O ×8 at 0.7182 0.6607 0.6479; neighbours 1 P at 1.55 Å, 1 Bi at 2.06 Å
O ×8 at 0.7563 0.5350 0.3496; neighbours 1 P at 1.57 Å, 1 Bi at 2.04 Å
O ×8 at 0.8049 0.7106 0.1735; neighbours 1 P at 1.55 Å, 1 Bi at 2.07 Å
O ×8 at 0.9170 0.9080 0.4199; neighbours 1 P at 1.46 Å, 1 Li at 2.00 Å
O ×8 at 0.8779 0.8155 0.6449; neighbours 1 P at 1.54 Å, 1 Bi at 2.06 Å
O ×8 at 0.8475 0.6405 0.7796; neighbours 1 P at 1.56 Å, 1 Bi at 2.04 Å
O ×8 at 0.8517 0.5994 0.9507; neighbours 1 P at 1.47 Å, 1 Li at 1.92 Å
O ×8 at 0.9005 0.5787 0.3303; neighbours 1 P at 1.56 Å, 1 Bi at 2.09 Å
O ×8 at 0.9532 0.6897 0.1606; neighbours 1 P at 1.54 Å, 1 Bi at 2.04 Å
O ×4 at 0.0000 0.8147 0.7500; neighbours 2 P at 1.59 Å
O ×8 at 0.9885 0.8214 0.9208; neighbours 1 P at 1.47 Å, 2 Li at 1.89–2.08 Å
O ×8 at 0.9663 0.6026 0.6550; neighbours 1 P at 1.55 Å, 1 Bi at 2.07 Å
Volume 590.2 Å³ per formula unit, formation energy -86.84 eV per formula unit

LiBi2P3O12
Space group Pc (No. 7), 72 atoms in the conventional cell
Cell: a = 8.668 Å, b = 9.096 Å, c = 14.487 Å, β = 124.02 °
Li ×2 at 0.3846 0.4911 0.1648; neighbours 4 O at 1.81–2.04 Å
Li ×2 at 0.2543 0.0686 0.3159; neighbours 5 O at 2.00–2.09 Å
Bi ×2 at 0.1228 0.2268 0.8795; neighbours 6 O at 2.03–2.10 Å
Bi ×2 at 0.8418 0.7076 0.6112; neighbours 6 O at 2.03–2.07 Å
Bi ×2 at 0.3538 0.1768 0.6145; neighbours 6 O at 2.20–2.62 Å
Bi ×2 at 0.6467 0.7221 0.8816; neighbours 6 O at 2.15–2.57 Å
P ×2 at 0.9786 0.1187 0.3506; neighbours 4 O at 1.50–1.58 Å
P ×2 at 0.4444 0.5043 0.9944; neighbours 4 O at 1.50–1.58 Å
P ×2 at 0.0276 0.3872 0.6443; neighbours 4 O at 1.50–1.57 Å
P ×2 at 0.7310 0.3500 0.8437; neighbours 4 O at 1.51–1.56 Å
P ×2 at 0.5345 0.9813 0.5029; neighbours 4 O at 1.51–1.57 Å
P ×2 at 0.2359 0.1643 0.1422; neighbours 4 O at 1.49–1.57 Å
O ×2 at 0.5330 0.0153 0.6048; neighbours 1 P at 1.52 Å, 1 Bi at 2.20 Å
O ×2 at 0.8302 0.3437 0.5530; neighbours 1 P at 1.52 Å, 1 Bi at 2.15 Å
O ×2 at 0.0111 0.5317 0.6978; neighbours 1 P at 1.57 Å, 1 Bi at 2.06 Å
O ×2 at 0.1808 0.1651 0.4106; neighbours 1 P at 1.52 Å, 1 Li at 2.01 Å, 1 Bi at 2.45 Å
O ×2 at 0.9669 0.0370 0.7981; neighbours 1 P at 1.58 Å, 1 Bi at 2.10 Å
O ×2 at 0.8455 0.3452 0.9733; neighbours 1 P at 1.56 Å, 1 Bi at 2.07 Å
O ×2 at 0.6411 0.5010 0.3020; neighbours 1 P at 1.51 Å, 1 Li at 1.99 Å, 1 Bi at 2.32 Å
O ×2 at 0.3624 0.8853 0.4166; neighbours 1 P at 1.57 Å, 1 Li at 2.06 Å, 1 Bi at 2.10 Å
O ×2 at 0.5915 0.7742 0.2901; neighbours 1 P at 1.51 Å, 1 Bi at 2.25 Å
O ×2 at 0.5878 0.3765 0.0587; neighbours 1 P at 1.57 Å, 1 Bi at 2.03 Å
O ×2 at 0.1148 0.7316 0.2381; neighbours 1 P at 1.56 Å, 1 Bi at 2.05 Å
O ×2 at 0.7141 0.0982 0.0335; neighbours 1 P at 1.54 Å, 1 Bi at 2.05 Å
O ×2 at 0.0837 0.8243 0.6688; neighbours 1 P at 1.57 Å, 1 Li at 2.04 Å, 1 Bi at 2.06 Å
O ×2 at 0.4653 0.3876 0.5805; neighbours 1 P at 1.52 Å, 1 Li at 2.04 Å, 1 Bi at 2.32 Å
O ×2 at 0.8804 0.3392 0.8154; neighbours 1 P at 1.56 Å, 1 Bi at 2.03 Å
O ×2 at 0.8484 0.2224 0.2489; neighbours 1 P at 1.57 Å, 1 Bi at 2.06 Å
O ×2 at 0.2538 0.4238 0.9512; neighbours 1 P at 1.58 Å, 1 Bi at 2.06 Å
O ×2 at 0.3371 0.0268 0.2080; neighbours 1 P at 1.52 Å, 1 Li at 2.09 Å, 1 Bi at 2.35 Å
O ×2 at 0.4535 0.4334 0.4020; neighbours 1 P at 1.50 Å, 1 Bi at 2.33 Å
O ×2 at 0.3581 0.2967 0.1806; neighbours 1 P at 1.49 Å, 1 Li at 1.81 Å, 1 Bi at 2.57 Å
O ×2 at 0.5163 0.1175 0.4377; neighbours 1 P at 1.51 Å, 1 Li at 2.00 Å, 1 Bi at 2.26 Å
O ×2 at 0.1602 0.5982 0.1093; neighbours 1 P at 1.50 Å, 1 Li at 1.91 Å, 1 Bi at 2.62 Å
O ×2 at 0.9042 0.1241 0.4226; neighbours 1 P at 1.50 Å, 1 Bi at 2.41 Å
O ×2 at 0.1405 0.1339 0.0159; neighbours 1 P at 1.55 Å, 1 Bi at 2.08 Å
Volume 236.7 Å³ per formula unit, formation energy -35.83 eV per formula unit